# Crystal structures (calculated, ±3 kJ/mol per atom)

### TiSbP3O12
Space group R3c (No. 161), 102 atoms in the conventional cell
Cell: a = 8.498 Å, c = 21.689 Å
Ti ×6; neighbours 6 O at 1.89–1.94 Å
Sb ×6; neighbours 6 O at 1.92 Å
P ×18; neighbours 4 O at 1.50–1.55 Å
O ×18; neighbours 1 P at 1.55 Å, 1 Sb at 1.93 Å
O ×18; neighbours 1 P at 1.51 Å, 1 Ti at 1.89 Å
O ×18; neighbours 1 P at 1.53 Å, 1 Sb at 1.92 Å
O ×18; neighbours 1 P at 1.50 Å, 1 Ti at 1.94 Å
Volume 226.1 Å³ per formula unit, formation energy -4035 kJ/mol
Same arrangement of atoms: SnTaP3O12, ZnZrS3O12, ZrNbP3O12, SnNbP3O12

### Ti3V2SbP6O24
Space group R3 (No. 146), 108 atoms in the conventional cell
Cell: a = 8.685 Å, c = 20.151 Å
Ti ×3; neighbours 6 O at 1.86–1.98 Å
Ti ×3; neighbours 6 O at 2.02–2.07 Å, 1 V at 2.86 Å
Ti ×3; neighbours 6 O at 1.87–2.05 Å
V ×3; neighbours 6 O at 2.11–2.17 Å, 1 Ti at 2.86 Å
V ×3; neighbours 6 O at 2.21 Å
Sb ×3; neighbours 6 O at 2.20–2.24 Å
P ×9; neighbours 4 O at 1.50–1.55 Å
P ×9; neighbours 4 O at 1.51–1.55 Å
O ×9; neighbours 1 P at 1.55 Å, 1 Ti at 1.87 Å
O ×9; neighbours 1 P at 1.53 Å, 1 Ti at 2.07 Å, 1 V at 2.11 Å
O ×9; neighbours 1 P at 1.50 Å, 1 Sb at 2.24 Å
O ×9; neighbours 1 P at 1.54 Å, 1 Ti at 1.98 Å, 1 V at 2.21 Å
O ×9; neighbours 1 P at 1.51 Å, 1 Ti at 2.02 Å
O ×9; neighbours 1 P at 1.55 Å, 1 V at 2.17 Å, 1 Sb at 2.20 Å
O ×9; neighbours 1 P at 1.55 Å, 1 Ti at 2.05 Å, 1 V at 2.21 Å
O ×9; neighbours 1 P at 1.53 Å, 1 Ti at 1.86 Å
Volume 438.8 Å³ per formula unit, formation energy -9015 kJ/mol

### TiV3Sb2P6O24
Space group P1 (No. 1), 36 atoms in the conventional cell
Cell: a = 8.560 Å, b = 8.565 Å, c = 8.868 Å, α = 90.22 °, β = 118.56 °, γ = 119.92 °
Ti ×1; neighbours 6 O at 2.01–2.05 Å
V ×1; neighbours 6 O at 1.96–2.03 Å
V ×1; neighbours 6 O at 1.89–2.10 Å
V ×1; neighbours 6 O at 1.89–2.10 Å
Sb ×1; neighbours 3 O at 2.06 Å
Sb ×1; neighbours 3 O at 2.06–2.08 Å
P ×1; neighbours 4 O at 1.50–1.60 Å
P ×1; neighbours 4 O at 1.50–1.60 Å
P ×1; neighbours 4 O at 1.50–1.60 Å
P ×1; neighbours 4 O at 1.50–1.60 Å
P ×1; neighbours 4 O at 1.50–1.60 Å
P ×1; neighbours 4 O at 1.50–1.60 Å
O ×1; neighbours 1 P at 1.51 Å, 1 V at 1.93 Å
O ×1; neighbours 1 P at 1.52 Å, 1 V at 1.89 Å
O ×1; neighbours 1 P at 1.51 Å, 1 V at 1.90 Å
O ×1; neighbours 1 P at 1.60 Å, 1 Sb at 2.06 Å, 1 V at 2.10 Å
O ×1; neighbours 1 P at 1.50 Å, 1 Ti at 2.02 Å
O ×1; neighbours 1 P at 1.51 Å, 1 V at 2.00 Å
O ×1; neighbours 1 P at 1.60 Å, 1 Sb at 2.07 Å, 1 V at 2.08 Å
O ×1; neighbours 1 P at 1.52 Å, 1 V at 1.99 Å
O ×1; neighbours 1 P at 1.51 Å, 1 V at 1.93 Å
O ×1; neighbours 1 P at 1.51 Å, 1 V at 2.03 Å
O ×1; neighbours 1 P at 1.52 Å, 1 Ti at 2.04 Å
O ×1; neighbours 1 P at 1.52 Å, 1 V at 1.90 Å
O ×1; neighbours 1 P at 1.50 Å, 1 Ti at 2.01 Å
O ×1; neighbours 1 P at 1.60 Å, 1 Sb at 2.07 Å, 1 V at 2.08 Å
O ×1; neighbours 1 P at 1.60 Å, 1 Sb at 2.07 Å, 1 V at 2.08 Å
O ×1; neighbours 1 P at 1.50 Å, 1 Ti at 2.01 Å
O ×1; neighbours 1 P at 1.60 Å, 1 Sb at 2.08 Å, 1 V at 2.08 Å
O ×1; neighbours 1 P at 1.51 Å, 1 Ti at 2.05 Å
O ×1; neighbours 1 P at 1.60 Å, 1 Sb at 2.06 Å, 1 V at 2.10 Å
O ×1; neighbours 1 P at 1.52 Å, 1 V at 1.89 Å
O ×1; neighbours 1 P at 1.51 Å, 1 Ti at 2.04 Å
O ×1; neighbours 1 P at 1.50 Å, 1 V at 2.00 Å
O ×1; neighbours 1 P at 1.50 Å, 1 V at 1.96 Å
O ×1; neighbours 1 P at 1.50 Å, 1 V at 1.98 Å
Volume 469.3 Å³ per formula unit, formation energy -8441 kJ/mol

### Ti3VSb2P6O24
Space group P1 (No. 1), 36 atoms in the conventional cell
Cell: a = 8.631 Å, b = 8.636 Å, c = 8.899 Å, α = 60.99 °, β = 89.94 °, γ = 60.03 °
Ti ×1; neighbours 6 O at 1.93–2.15 Å
Ti ×1; neighbours 6 O at 2.02–2.05 Å
Ti ×1; neighbours 6 O at 2.01–2.05 Å
V ×1; neighbours 6 O at 1.90–2.09 Å
Sb ×1; neighbours 3 O at 2.06 Å
Sb ×1; neighbours 3 O at 2.06 Å
P ×1; neighbours 4 O at 1.50–1.60 Å
P ×1; neighbours 4 O at 1.50–1.60 Å
P ×1; neighbours 4 O at 1.51–1.60 Å
P ×1; neighbours 4 O at 1.50–1.60 Å
P ×1; neighbours 4 O at 1.50–1.60 Å
P ×1; neighbours 4 O at 1.50–1.60 Å
O ×1; neighbours 1 P at 1.50 Å, 1 Ti at 2.02 Å
O ×1; neighbours 1 P at 1.51 Å, 1 Ti at 2.01 Å
O ×1; neighbours 1 P at 1.50 Å, 1 Ti at 2.02 Å
O ×1; neighbours 1 P at 1.51 Å, 1 Ti at 2.05 Å
O ×1; neighbours 1 P at 1.51 Å, 1 V at 1.91 Å
O ×1; neighbours 1 P at 1.60 Å, 1 Sb at 2.06 Å, 1 Ti at 2.15 Å
O ×1; neighbours 1 P at 1.51 Å, 1 Ti at 2.05 Å
O ×1; neighbours 1 P at 1.60 Å, 1 Sb at 2.06 Å, 1 Ti at 2.15 Å
O ×1; neighbours 1 P at 1.50 Å, 1 Ti at 2.02 Å
O ×1; neighbours 1 P at 1.60 Å, 1 Sb at 2.06 Å, 1 Ti at 2.14 Å
O ×1; neighbours 1 P at 1.60 Å, 1 Sb at 2.07 Å, 1 V at 2.09 Å
O ×1; neighbours 1 P at 1.50 Å, 1 Ti at 2.02 Å
O ×1; neighbours 1 P at 1.52 Å, 1 V at 1.90 Å
O ×1; neighbours 1 P at 1.52 Å, 1 Ti at 2.04 Å
O ×1; neighbours 1 P at 1.51 Å, 1 Ti at 2.05 Å
O ×1; neighbours 1 P at 1.51 Å, 1 V at 1.93 Å
O ×1; neighbours 1 P at 1.51 Å, 1 Ti at 2.04 Å
O ×1; neighbours 1 P at 1.60 Å, 1 Sb at 2.06 Å, 1 V at 2.09 Å
O ×1; neighbours 1 P at 1.51 Å, 1 Ti at 2.05 Å
O ×1; neighbours 1 P at 1.50 Å, 1 Ti at 2.02 Å
O ×1; neighbours 1 P at 1.60 Å, 1 Sb at 2.06 Å, 1 V at 2.09 Å
O ×1; neighbours 1 P at 1.52 Å, 1 Ti at 1.93 Å
O ×1; neighbours 1 P at 1.52 Å, 1 Ti at 1.93 Å
O ×1; neighbours 1 P at 1.52 Å, 1 Ti at 1.93 Å
Volume 476.4 Å³ per formula unit, formation energy -8746 kJ/mol

### ZnTiSbP3O12
Space group R3c (No. 161), 108 atoms in the conventional cell
Cell: a = 8.774 Å, c = 19.439 Å
Ti ×6; neighbours 6 O at 1.88–2.09 Å
Zn ×6; neighbours 6 O at 2.10–2.15 Å
Sb ×6; neighbours 6 O at 2.11–2.25 Å
P ×18; neighbours 4 O at 1.49–1.57 Å
O ×18; neighbours 1 P at 1.49 Å, 1 Sb at 2.25 Å
O ×18; neighbours 1 P at 1.54 Å, 1 Ti at 2.09 Å, 1 Zn at 2.10 Å
O ×18; neighbours 1 P at 1.54 Å, 1 Sb at 2.11 Å, 1 Zn at 2.15 Å
O ×18; neighbours 1 P at 1.57 Å, 1 Ti at 1.88 Å
Volume 216.0 Å³ per formula unit, formation energy -4121 kJ/mol
Same arrangement of atoms: ZnBiTiP3O12, MgTiSbP3O12

### V2SbP3O12
Space group Cc (No. 9), 72 atoms in the conventional cell
Cell: a = 14.793 Å, b = 8.523 Å, c = 8.898 Å, β = 124.05 °
V ×4; neighbours 6 O at 1.96–2.04 Å
V ×4; neighbours 6 O at 1.89–2.09 Å
Sb ×4; neighbours 3 O at 2.07 Å
P ×4; neighbours 4 O at 1.51–1.60 Å
P ×4; neighbours 4 O at 1.50–1.59 Å
P ×4; neighbours 4 O at 1.50–1.60 Å
O ×4; neighbours 1 P at 1.52 Å, 1 V at 1.89 Å
O ×4; neighbours 1 P at 1.51 Å, 1 V at 1.93 Å
O ×4; neighbours 1 P at 1.52 Å, 1 V at 1.99 Å
O ×4; neighbours 1 P at 1.52 Å, 1 V at 1.89 Å
O ×4; neighbours 1 P at 1.60 Å, 1 V at 2.07 Å, 1 Sb at 2.08 Å
O ×4; neighbours 1 P at 1.51 Å, 1 V at 2.04 Å
O ×4; neighbours 1 P at 1.59 Å, 1 Sb at 2.07 Å, 1 V at 2.09 Å
O ×4; neighbours 1 P at 1.51 Å, 1 V at 1.98 Å
O ×4; neighbours 1 P at 1.60 Å, 1 V at 2.08 Å, 1 Sb at 2.08 Å
O ×4; neighbours 1 P at 1.50 Å, 1 V at 1.96 Å
O ×4; neighbours 1 P at 1.52 Å, 1 V at 2.00 Å
O ×4; neighbours 1 P at 1.50 Å, 1 V at 2.01 Å
Volume 232.4 Å³ per formula unit, formation energy -4144 kJ/mol

### V5SbP6O24
Space group P1 (No. 1), 36 atoms in the conventional cell
Cell: a = 8.178 Å, b = 8.262 Å, c = 8.281 Å, α = 62.97 °, β = 63.60 °, γ = 63.53 °
V ×1; neighbours 6 O at 2.00–2.09 Å, 1 V at 2.84 Å
V ×1; neighbours 6 O at 1.92–2.02 Å
V ×1; neighbours 6 O at 2.02–2.10 Å
V ×1; neighbours 6 O at 1.94–2.07 Å, 1 V at 2.84 Å
V ×1; neighbours 6 O at 1.93–2.09 Å
Sb ×1; neighbours 6 O at 2.21–2.27 Å
P ×1; neighbours 4 O at 1.50–1.57 Å
P ×1; neighbours 4 O at 1.50–1.56 Å
P ×1; neighbours 4 O at 1.50–1.56 Å
P ×1; neighbours 4 O at 1.50–1.58 Å
P ×1; neighbours 4 O at 1.50–1.58 Å
P ×1; neighbours 4 O at 1.49–1.59 Å
O ×1; neighbours 1 P at 1.51 Å, 1 V at 1.94 Å
O ×1; neighbours 1 P at 1.51 Å, 1 V at 1.93 Å
O ×1; neighbours 1 P at 1.50 Å, 1 V at 1.98 Å
O ×1; neighbours 1 P at 1.57 Å, 2 V at 2.00–2.07 Å
O ×1; neighbours 1 P at 1.50 Å, 1 Sb at 2.24 Å
O ×1; neighbours 1 P at 1.55 Å, 2 V at 1.98–2.07 Å
O ×1; neighbours 1 P at 1.56 Å, 2 V at 2.03–2.06 Å
O ×1; neighbours 1 P at 1.55 Å, 2 V at 1.98–2.09 Å
O ×1; neighbours 1 P at 1.50 Å, 1 V at 1.99 Å
O ×1; neighbours 1 P at 1.55 Å, 2 V at 2.02 Å
O ×1; neighbours 1 P at 1.58 Å, 1 V at 2.06 Å, 1 Sb at 2.24 Å
O ×1; neighbours 1 P at 1.51 Å, 1 V at 1.95 Å
O ×1; neighbours 1 P at 1.50 Å, 1 Sb at 2.21 Å
O ×1; neighbours 1 P at 1.56 Å, 2 V at 2.04 Å
O ×1; neighbours 1 P at 1.57 Å, 2 V at 2.02–2.09 Å
O ×1; neighbours 1 P at 1.50 Å, 1 Sb at 2.21 Å
O ×1; neighbours 1 P at 1.56 Å, 2 V at 2.04–2.10 Å
O ×1; neighbours 1 P at 1.58 Å, 1 V at 2.09 Å, 1 Sb at 2.21 Å
O ×1; neighbours 1 P at 1.56 Å, 2 V at 2.04–2.10 Å
O ×1; neighbours 1 P at 1.51 Å, 1 V at 1.94 Å
O ×1; neighbours 1 P at 1.59 Å, 1 V at 2.03 Å, 1 Sb at 2.27 Å
O ×1; neighbours 1 P at 1.49 Å, 1 V at 1.97 Å
O ×1; neighbours 1 P at 1.50 Å, 1 V at 1.92 Å
O ×1; neighbours 1 P at 1.50 Å, 1 V at 1.92 Å
Volume 425.1 Å³ per formula unit, formation energy -8437 kJ/mol

### V3Sb2P6O24
Space group P1 (No. 1), 35 atoms in the conventional cell
Cell: a = 7.940 Å, b = 8.199 Å, c = 8.855 Å, α = 62.73 °, β = 64.21 °, γ = 62.39 °
V ×1; neighbours 6 O at 1.77–1.96 Å
V ×1; neighbours 6 O at 1.79–2.08 Å
V ×1; neighbours 6 O at 1.71–2.24 Å
Sb ×1; neighbours 3 O at 1.97–1.98 Å
Sb ×1; neighbours 4 O at 2.05–2.33 Å
P ×1; neighbours 4 O at 1.52–1.56 Å
P ×1; neighbours 4 O at 1.46–1.67 Å
P ×1; neighbours 4 O at 1.50–1.55 Å
P ×1; neighbours 4 O at 1.50–1.56 Å
P ×1; neighbours 4 O at 1.50–1.57 Å
P ×1; neighbours 4 O at 1.50–1.55 Å
O ×1; neighbours 1 P at 1.67 Å, 1 V at 1.71 Å
O ×1; neighbours 1 P at 1.50 Å, 1 V at 1.88 Å
O ×1; neighbours 1 P at 1.54 Å, 1 V at 1.92 Å
O ×1; neighbours 1 P at 1.52 Å, 1 V at 1.93 Å
O ×1; neighbours 1 P at 1.56 Å, 1 Sb at 2.05 Å
O ×1; neighbours 1 P at 1.54 Å, 1 V at 1.91 Å
O ×1; neighbours 1 P at 1.55 Å, 1 V at 1.87 Å
O ×1; neighbours 1 P at 1.53 Å, 1 V at 1.96 Å
O ×1; neighbours 1 P at 1.51 Å, 1 V at 2.00 Å
O ×1; neighbours 1 P at 1.53 Å, 1 V at 1.85 Å
O ×1; neighbours 1 P at 1.56 Å, 1 Sb at 1.97 Å
O ×1; neighbours 1 P at 1.52 Å, 1 V at 1.91 Å
O ×1; neighbours 1 P at 1.46 Å
O ×1; neighbours 1 P at 1.55 Å, 1 V at 1.79 Å
O ×1; neighbours 1 P at 1.55 Å, 1 V at 2.10 Å, 1 Sb at 2.33 Å
O ×1; neighbours 1 P at 1.52 Å, 1 Sb at 2.19 Å
O ×1; neighbours 1 P at 1.57 Å, 1 Sb at 2.11 Å, 1 V at 2.24 Å
O ×1; neighbours 1 P at 1.54 Å, 1 Sb at 1.97 Å
O ×1; neighbours 1 P at 1.53 Å, 1 V at 2.00 Å
O ×1; neighbours 1 P at 1.50 Å, 1 V at 2.08 Å
O ×1; neighbours 1 P at 1.55 Å, 1 Sb at 1.98 Å
O ×1; neighbours 1 P at 1.53 Å, 1 V at 1.77 Å
O ×1; neighbours 1 P at 1.50 Å, 1 V at 1.89 Å
O ×1; neighbours 1 P at 1.50 Å, 1 V at 1.93 Å
Volume 435.5 Å³ per formula unit, formation energy -7681 kJ/mol